CoGeN2 polymorphs (computed, from a machine-learned potential, ±3 kJ/mol)

a) P4_2/mmc, 42.5 Å³ per formula unit, energy above the lowest 33.4 kJ/mol
   Co: 4 N at 1.97 Å
   Ge: 4 N at 1.85 Å
   N: 2 Ge at 1.85 Å, 2 Co at 1.97 Å
b) Pna2_1, 45.2 Å³ per formula unit, energy above the lowest 0.0 kJ/mol
   Co: 4 N at 2.03–2.05 Å
   Ge: 4 N at 1.85 Å
   N: 2 Ge at 1.85 Å, 2 Co at 2.03 Å
   N: 2 Ge at 1.86 Å, 2 Co at 2.04 Å
c) Pbca, 45.8 Å³ per formula unit, energy above the lowest 33.4 kJ/mol
   Co: 4 N at 1.98–2.10 Å
   Co: 4 N at 2.00–2.17 Å
   Ge: 4 N at 1.85 Å
   Ge: 4 N at 1.84–1.87 Å
   N: 2 Ge at 1.85 Å, 2 Co at 1.98–2.17 Å
   N: 2 Ge at 1.84–1.86 Å, 2 Co at 2.02–2.10 Å
   N: 2 Ge at 1.85 Å, 2 Co at 1.99–2.07 Å
   N: 2 Ge at 1.86 Å, 2 Co at 2.00–2.08 Å

---

CoH15N6Br2O2 polymorphs (±4 kcal/mol)

1) P-1, 250.2 Å³ per formula unit, relative energy 0.0 kcal/mol; a = 6.815 Å, b = 6.818 Å, c = 10.959 Å, α = 85.2 °, β = 85.7 °, γ = 81.1 °
   Co: 6 N at 1.92–1.98 Å
   H: 1 N at 1.02 Å
   N: 0 to 2 O at 1.23 Å, 1 Co at 1.92–1.98 Å, 0 to 3 H at 1.02 Å
   O: 1 N at 1.23 Å
2) Cc, 249.3 Å³ per formula unit, relative energy 0.1 kcal/mol; a = 10.479 Å, b = 8.717 Å, c = 10.960 Å, β = 95.1 °
   Co: 6 N at 1.92–1.98 Å
   H: 1 N at 1.02 Å
   N: 0 to 2 O at 1.23 Å, 1 Co at 1.92–1.98 Å, 0 to 3 H at 1.02 Å
   O: 1 N at 1.23 Å